## Mixtures of solids and their lowest-energy products at 0 K (calculated)

RuO2 + Ag: no products of lower energy found
2 AsCl3 + 3 Mg = 2 As + 3 MgCl2   -1279 ± 20 kJ/mol
3 TcCl4 + Re = ReCl3 + 3 TcCl3   -58 ± 30 kJ/mol
SrF2 + Ca = Sr + CaF2   -1 ± 8 kJ/mol

---

B2S3 + 2 Sm = 2 B + Sm2S3
Formation energies (kcal/mol): B2S3 -66; Sm 0; B 0; Sm2S3 -275.
ΔE = 2×(0) + 1×(-275) − 1×(-66) − 2×(0) = -209 ± 6 kcal/mol

HoBr3 + Cr: no products of lower energy found

---

CsF + 2 BeF2 -> CsBe2F5
Formation energies (kJ/mol): CsF -555.3; BeF2 -1035.1; CsBe2F5 -2702.8.
ΔE = 1×(-2702.8) − 1×(-555.3) − 2×(-1035.1) ≈ -77 ± 6 kJ/mol

Er2S3 + Rh: no products of lower energy found

7 ZnSe + 14 Na2Se -> Na4Zn3Se5 + 4 Na6ZnSe4
Formation energies (kJ/mol): ZnSe -178.1; Na2Se -367.1; Na4Zn3Se5 -1283.0; Na6ZnSe4 -1294.8.
ΔE = 1×(-1283.0) + 4×(-1294.8) − 7×(-178.1) − 14×(-367.1) ≈ -76 ± 120 kJ/mol

RuBr3 + TaBr5: no products of lower energy found

Np2S5 + Tb2S3: no products of lower energy found

PtS + OsS2: no products of lower energy found

HoI3 + HgI2: no products of lower energy found

CaBr2 + 2 Cs -> Ca + 2 CsBr
Formation energies (kJ/mol): CaBr2 -672; Cs 0; Ca 0; CsBr -400.
ΔE = 1×(0) + 2×(-400) − 1×(-672) − 2×(0) = -128 ± 10 kJ/mol

CoO + 2 Na -> Co + Na2O
Formation energies (kJ/mol): CoO -232; Na 0; Co 0; Na2O -414.
ΔE = 1×(0) + 1×(-414) − 1×(-232) − 2×(0) = -182 ± 8 kJ/mol

ZrBr4 + HoBr3: no products of lower energy found

---

20 PdTe + 40 In2Te3 ⟶ Pd5In3 + 11 In7Te10 + 15 PdTe2   −326 ± 120 kJ/mol
2 Lu2S3 + 3 K ⟶ Lu + 3 KLuS2   −248 ± 40 kJ/mol
SbF3 + HfF4: no products of lower energy found
4 GaBr3 + 6 Fe ⟶ 3 FeBr2 + 3 GaBr2 + Fe3Ga   −37 ± 40 kJ/mol
CaF2 + GaF3: no products of lower energy found
Nb2O5 + SnO2: no products of lower energy found